Lowest-energy products of mixtures of solids, 0 K (computed)

In2Se3 + 2 Ho → 2 In + Ho2Se3   −7.46 ± 0.3 eV
P2S3 + 2 Gd → 2 P + Gd2S3   −10.92 ± 0.2 eV
NbBr5 + YBr3: no products of lower energy found
H2Se + Ce2Se3 → H2 + 2 CeSe2   −0.55 ± 0.4 eV
ScI3 + Ta: no products of lower energy found
BeTe + Tb2Te3: no products of lower energy found

---

MgInSe3 polymorphs (±3 kJ/mol)

a) C2, 129.4 Å³ per formula unit, relative energy 0.0 kJ/mol; a = 6.889 Å, b = 12.371 Å, c = 6.531 Å, β = 111.5 °
   Mg (0.000, 0.374, 0.000): 4 Se at 2.54–2.58 Å
   Mg (0.000, 0.689, 0.000): 6 Se at 2.59–2.93 Å
   In (0.323, 0.481, 0.646): 4 Se at 2.53–2.63 Å
   Se (0.276, 0.512, 0.231): 2 Mg at 2.58–2.93 Å, 2 In at 2.61–2.63 Å
   Se (0.807, 0.308, 0.241): 1 In at 2.53 Å, 2 Mg at 2.54–2.59 Å
   Se (0.145, 0.667, 0.670): 1 Se at 2.38 Å, 1 In at 2.63 Å, 1 Mg at 2.70 Å

b) C2/m, 123.8 Å³ per formula unit, relative energy 24.3 kJ/mol; a = 6.973 Å, b = 12.200 Å, c = 6.656 Å, β = 119.0 °
   Mg (0.500, 0.170, 0.000): 6 Se at 2.65–2.73 Å
   In (0.662, 0.500, 0.348): 4 Se at 2.56–2.59 Å
   Se (0.804, 0.321, 0.267): 1 In at 2.56 Å, 2 Mg at 2.71 Å
   Se (0.750, 0.500, 0.774): 2 In at 2.57–2.59 Å, 2 Mg at 2.65 Å

c) C2/m, 126.3 Å³ per formula unit, relative energy 66.1 kJ/mol; a = 7.254 Å, b = 10.354 Å, c = 7.269 Å, β = 112.3 °
   Mg (0.500, 0.810, 0.000): 6 Se at 2.58–2.91 Å
   In (0.172, 0.000, 0.371): 4 Se at 2.53–2.66 Å
   Se (0.307, 0.193, 0.250): 1 In at 2.53 Å, 2 Mg at 2.58–2.68 Å
   Se (0.223, 0.000, 0.748): 2 In at 2.62–2.66 Å, 2 Mg at 2.91 Å

---

ECu3InSe4 (P-43m), E = Zn, Cd and Hg (±3 kJ/mol per atom)

{"compound": "ZnCu3InSe4", "a (Å)": "5.766", "E–Se distance (Å)": "2.43", "energy of formation (kJ/mol)": "-265"}
{"compound": "CdCu3InSe4", "a (Å)": "5.906", "E–Se distance (Å)": "2.58", "energy of formation (kJ/mol)": "-235"}
{"compound": "HgCu3InSe4", "a (Å)": "5.927", "E–Se distance (Å)": "2.59", "energy of formation (kJ/mol)": "-144"}

---

Crystal structures (±0.03 eV per atom)

In2Se3
Space group C2 (No. 5), 10 atoms in the conventional cell
Cell: a = 6.740 Å, b = 4.034 Å, c = 9.454 Å, β = 90.52 °
In ×4 at 0.3196 0.0307 0.7017; neighbours 6 Se at 2.60–3.45 Å
Se ×2 at 0.5000 0.3880 0.5000; neighbours 6 In at 2.69–3.45 Å
Se ×4 at 0.3337 0.0259 0.1610; neighbours 3 In at 2.60–2.66 Å
Volume 128.5 Å³ per formula unit, formation energy -3.21 eV per formula unit

Ba2GeSe4
Space group P2_1/m (No. 11), 14 atoms in the conventional cell
Cell: a = 6.984 Å, b = 7.033 Å, c = 9.106 Å, β = 109.06 °
Ba ×2 at 0.7167 0.7500 0.9241; neighbours 8 Se at 3.26–3.63 Å
Ba ×2 at 0.7853 0.7500 0.4527; neighbours 9 Se at 3.22–3.88 Å
Ge ×2 at 0.7918 0.2500 0.7104; neighbours 4 Se at 2.33–2.36 Å
Se ×4 at 0.0105 0.9903 0.7726; neighbours 1 Ge at 2.33 Å, 4 Ba at 3.29–3.39 Å
Se ×2 at 0.6292 0.2500 0.4394; neighbours 1 Ge at 2.36 Å, 5 Ba at 3.35–3.88 Å
Se ×2 at 0.5863 0.2500 0.8691; neighbours 1 Ge at 2.35 Å, 4 Ba at 3.22–3.63 Å
Volume 211.4 Å³ per formula unit, formation energy -11.26 eV per formula unit

CdN2S2O14
Space group P2_1/c (No. 14), 38 atoms in the conventional cell
Cell: a = 4.998 Å, b = 14.165 Å, c = 7.418 Å, β = 91.87 °
Cd ×2 at 0.5000 0.0000 0.0000; neighbours 4 O at 2.07–2.49 Å
S ×4 at 0.2883 0.8863 0.5847; neighbours 4 O at 1.41–1.63 Å
N ×4 at 0.7143 0.7379 0.8312; neighbours 1 O at 1.12 Å
O ×4 at 0.1565 0.8087 0.6616; neighbours 1 S at 1.41 Å
O ×4 at 0.3038 0.8990 0.3960; neighbours 1 S at 1.42 Å
O ×4 at 0.1935 0.9838 0.6581; neighbours 1 O at 1.47 Å, 1 S at 1.56 Å
O ×4 at 0.6015 0.8828 0.6505; neighbours 1 O at 1.42 Å, 1 S at 1.63 Å
O ×4 at 0.6304 0.8554 0.8346; neighbours 1 O at 1.42 Å, 1 Cd at 2.49 Å
O ×4 at 0.6966 0.7907 0.1912; neighbours 1 N at 1.12 Å
O ×4 at 0.8548 0.0198 0.1475; neighbours 1 O at 1.47 Å, 1 Cd at 2.07 Å
Volume 262.5 Å³ per formula unit, formation energy -8.40 eV per formula unit

---

KInSe2 polymorphs (±7 meV/atom)

A) I-42d, 124.9 Å³ per formula unit, energy above the lowest 41 meV/atom; a = 7.485 Å, c = 8.916 Å
   K: 8 Se at 3.23–4.07 Å
   In: 4 Se at 2.57 Å
   Se: 2 In at 2.57 Å, 4 K at 3.23–4.07 Å
B) C2/c, 123.6 Å³ per formula unit, energy above the lowest 0 meV/atom; a = 11.375 Å, b = 11.376 Å, c = 15.547 Å, β = 100.5 °
   K: 8 Se at 3.24–4.17 Å
   In: 4 Se at 2.56–2.57 Å
   Se: 2 In at 2.56–2.57 Å, 4 K at 3.24–4.17 Å

---

Coordination of In by Se alone, 382 crystal sites

| neighbours | share |
| --- | --- |
| 4 | 65% |
| 6 | 21% |
| 5 | 7% |
| 8 | 3% |
| other | 4% |

---

Bond lengths by coordination number

bond   neighbours  average length, median (Å)  average length, middle 80% (Å)  crystals  example
In–Se  4           2.58                        2.56–2.61                       121       Mn4In4Se5S5
In–Se  5           2.74                        2.72–3.16                       8         InGaSe3
In–Se  6           2.76                        2.72–3.18                       49        K5In3P6Se19
In–Se  8           3.39                        3.00–3.40                       7         TlIn2GaSe4
In–Se  9           3.36                        3.31–3.39                       5         LiInMo6Se6

---

In–Se compounds (±0.03 eV per atom of the compound)

| compound | Se per In | formation energy per In (eV) | formation energy per Se (eV) |
| --- | --- | --- | --- |
| In4Se3 | 0.75 | -0.92 | -1.23 |
| InSe | 1.00 | -1.26 | -1.26 |
| In6Se7 | 1.17 | -1.33 | -1.14 |
| In2Se3 | 1.50 | -1.65 | -1.10 |

In4Se3 + Se → 4 InSe: -1.38 ± 0.3 eV, or -1.38 per Se
6 InSe + Se -> In6Se7: -0.41 ± 0.5 eV, or -0.41 per Se